Crystal structures (computed, from a machine-learned potential, ±3 kJ/mol per atom)

### LuBi2IO4
Space group P4/mmm (No. 123), 8 atoms in the conventional cell
Cell: a = 3.851 Å, c = 9.496 Å
Lu ×1 at 0.0000 0.0000 0.0000; neighbours 8 O at 2.34 Å
Bi ×2 at 0.5000 0.5000 0.2568; neighbours 4 O at 2.22 Å, 4 I at 3.57 Å
I ×1 at 0.0000 0.0000 0.5000; neighbours 8 Bi at 3.57 Å
O ×4 at 0.5000 0.0000 0.8595; neighbours 2 Bi at 2.22 Å, 2 Lu at 2.34 Å
Volume 140.8 Å³ per formula unit, formation energy -1578 kJ/mol

### MnBi2I8O8
Space group P-1 (No. 2), 38 atoms in the conventional cell
Cell: a = 6.962 Å, b = 11.445 Å, c = 13.364 Å, α = 89.98 °, β = 89.36 °, γ = 84.68 °
Mn ×1 at 0.5000 0.5000 0.5000; neighbours 4 O at 2.12–2.17 Å, 2 I at 3.06 Å
Mn ×1 at 0.5000 0.0000 0.0000; neighbours 4 O at 2.12–2.17 Å, 2 I at 3.07 Å
Bi ×2 at 0.7775 0.8845 0.5019; neighbours 1 O at 2.53 Å, 5 I at 2.90–3.34 Å
Bi ×2 at 0.2211 0.6154 0.0020; neighbours 1 O at 2.53 Å, 5 I at 2.90–3.34 Å
I ×2 at 0.8967 0.1030 0.3550; neighbours 2 Bi at 3.00–3.34 Å
I ×2 at 0.1086 0.3976 0.8538; neighbours 2 Bi at 2.99–3.34 Å
I ×2 at 0.5980 0.0773 0.6281; neighbours 2 Bi at 2.95–3.15 Å
I ×2 at 0.3961 0.4224 0.1274; neighbours 2 Bi at 2.95–3.16 Å
I ×2 at 0.6082 0.7093 0.6232; neighbours 1 Bi at 2.90 Å, 1 Mn at 3.06 Å
I ×2 at 0.3857 0.7905 0.1235; neighbours 1 Bi at 2.90 Å, 1 Mn at 3.07 Å
I ×2 at 0.0880 0.5942 0.3926; neighbours 3 O at 1.79–1.97 Å
I ×2 at 0.9163 0.9058 0.8929; neighbours 3 O at 1.79–1.97 Å
O ×2 at 0.9853 0.7433 0.3915; neighbours 1 I at 1.79 Å, 1 Bi at 2.53 Å
O ×2 at 0.0190 0.7567 0.8915; neighbours 1 I at 1.79 Å, 1 Bi at 2.53 Å
O ×2 at 0.6562 0.3950 0.6128; neighbours 1 I at 1.80 Å, 1 Mn at 2.17 Å
O ×2 at 0.3393 0.1051 0.1129; neighbours 1 I at 1.80 Å, 1 Mn at 2.17 Å
O ×2 at 0.7750 0.5126 0.4326; neighbours 1 O at 1.46 Å, 1 Mn at 2.12 Å
O ×2 at 0.2282 0.9872 0.9325; neighbours 1 O at 1.46 Å, 1 Mn at 2.12 Å
O ×2 at 0.0957 0.5904 0.5401; neighbours 1 O at 1.46 Å, 1 I at 1.97 Å
O ×2 at 0.9020 0.9095 0.0404; neighbours 1 O at 1.46 Å, 1 I at 1.97 Å
Volume 530.1 Å³ per formula unit, formation energy -565 kJ/mol